## Crystal structure (computed, ±0.03 eV per atom)

### HgSb2O6
Space group P-31m (No. 162), 9 atoms in the conventional cell
Cell: a = 5.258 Å, c = 4.855 Å
Hg ×1 at 0.0000 0.0000 0.0000
Sb ×2 at 0.3333 0.6667 0.5000
O ×6 at 0.0000 0.6297 0.7219
Volume 116.2 Å³ per formula unit, formation energy -12.42 eV per formula unit
Same arrangement of atoms: CdSb2O6, CaSb2O6, BaCa2I6, Cr2UO6